# Polymorphs of MgTa3 (computed, ±7 meV/atom)

1) Fm-3m, 72.4 Å³ per formula unit, energy above the lowest 58 meV/atom; a = 6.617 Å
   Mg (0.500, 0.500, 0.000): 14 Ta at 2.87–3.31 Å
   Ta (0.750, 0.750, 0.250): 10 Ta at 2.87–3.31 Å, 4 Mg at 2.87 Å
   Ta (0.500, 0.000, 0.000): 8 Ta at 2.87 Å, 6 Mg at 3.31 Å

2) Cmcm, 72.4 Å³ per formula unit, energy above the lowest 0 meV/atom; a = 6.260 Å, b = 9.753 Å, c = 4.746 Å
   Mg (0.500, 0.662, 0.750): 12 Ta at 2.85–3.14 Å
   Ta (0.259, 0.402, 0.750): 10 Ta at 2.81–3.79 Å, 4 Mg at 2.85–2.95 Å
   Ta (0.500, 0.136, 0.750): 10 Ta at 2.81–3.56 Å, 4 Mg at 3.08–3.14 Å

3) I4/mmm, 73.0 Å³ per formula unit, energy above the lowest 55 meV/atom; a = 4.159 Å, c = 8.440 Å
   Mg (0.000, 0.000, 0.000): 12 Ta at 2.94–2.96 Å
   Ta (0.500, 0.500, 0.000): 4 Mg at 2.94 Å, 12 Ta at 2.96–4.16 Å
   Ta (0.000, 0.500, 0.250): 14 Ta at 2.94–4.22 Å, 4 Mg at 2.96 Å